Relaxed crystal structure (computed, machine-learned potential, ±0.03 eV per atom)

Pb8Ti8O23
Space group Pm (No. 6), 39 atoms in the conventional cell
Cell: a = 11.318 Å, b = 3.897 Å, c = 12.345 Å, β = 113.77 °
Ti ×1 at 0.1437 0.5000 0.2623; neighbours 4 O at 1.78–2.29 Å
Ti ×1 at 0.3883 0.5000 0.7583; neighbours 6 O at 1.75–2.39 Å
Ti ×1 at 0.7656 0.5000 0.0107; neighbours 6 O at 1.76–2.37 Å
Ti ×1 at 0.2646 0.5000 0.0089; neighbours 6 O at 1.76–2.35 Å
Ti ×1 at 0.5143 0.5000 0.5095; neighbours 6 O at 1.79–2.35 Å
Ti ×1 at 0.0143 0.5000 0.5100; neighbours 6 O at 1.76–2.35 Å
Ti ×1 at 0.6383 0.5000 0.2590; neighbours 6 O at 1.76–2.37 Å
Ti ×1 at 0.8886 0.5000 0.7595; neighbours 6 O at 1.76–2.37 Å
Pb ×1 at 0.8746 0.0000 0.2495; neighbours 8 O at 2.48–2.80 Å
Pb ×1 at 0.7481 0.0000 0.4981; neighbours 8 O at 2.47–2.80 Å
Pb ×1 at 0.3705 0.0000 0.2516; neighbours 7 O at 2.49–2.82 Å
Pb ×1 at 0.2489 0.0000 0.4930; neighbours 7 O at 2.49–2.84 Å
Pb ×1 at 0.1230 0.0000 0.7480; neighbours 8 O at 2.48–2.79 Å
Pb ×1 at 0.6230 0.0000 0.7495; neighbours 8 O at 2.48–2.79 Å
Pb ×1 at 0.4983 0.0000 0.9992; neighbours 8 O at 2.48–2.79 Å
Pb ×1 at 0.9993 0.0000 0.0003; neighbours 8 O at 2.47–2.80 Å
O ×1 at 0.6070 0.5000 0.4057; neighbours 2 Ti at 1.96–1.98 Å, 2 Pb at 2.49 Å
O ×1 at 0.9816 0.5000 0.1543; neighbours 2 Ti at 1.78–2.37 Å, 4 Pb at 2.79 Å
O ×1 at 0.7326 0.5000 0.1556; neighbours 2 Ti at 1.97 Å, 2 Pb at 2.49 Å
O ×1 at 0.4782 0.5000 0.1525; neighbours 2 Ti at 1.76–2.35 Å, 4 Pb at 2.79–2.82 Å
O ×1 at 0.8541 0.5000 0.4035; neighbours 2 Ti at 1.76–2.37 Å, 4 Pb at 2.78–2.80 Å
O ×1 at 0.9826 0.5000 0.6543; neighbours 2 Ti at 1.95–1.98 Å, 2 Pb at 2.49 Å
O ×1 at 0.7282 0.5000 0.6526; neighbours 2 Ti at 1.76–2.35 Å, 4 Pb at 2.79 Å
O ×1 at 0.8582 0.5000 0.9051; neighbours 2 Ti at 1.96 Å, 2 Pb at 2.49 Å
O ×1 at 0.6055 0.5000 0.9038; neighbours 2 Ti at 1.76–2.39 Å, 4 Pb at 2.79 Å
O ×1 at 0.2296 0.5000 0.1554; neighbours 2 Ti at 1.93–2.00 Å, 2 Pb at 2.49 Å
O ×1 at 0.4828 0.5000 0.6550; neighbours 2 Ti at 1.97 Å, 2 Pb at 2.49 Å
O ×1 at 0.3518 0.5000 0.4012; neighbours 2 Ti at 1.79–2.29 Å, 4 Pb at 2.74 Å
O ×1 at 0.1063 0.5000 0.4017; neighbours 2 Ti at 1.93–2.00 Å, 2 Pb at 2.49 Å
O ×1 at 0.2286 0.5000 0.6521; neighbours 2 Ti at 1.75–2.35 Å, 4 Pb at 2.79–2.84 Å
O ×1 at 0.3572 0.5000 0.9052; neighbours 2 Ti at 1.95–1.98 Å, 2 Pb at 2.49 Å
O ×1 at 0.1046 0.5000 0.9022; neighbours 2 Ti at 1.76–2.37 Å, 4 Pb at 2.79 Å
O ×1 at 0.9196 0.0000 0.7786; neighbours 2 Ti at 1.98 Å, 2 Pb at 2.48–2.51 Å
O ×1 at 0.2934 0.0000 0.0314; neighbours 2 Ti at 1.98 Å, 2 Pb at 2.50 Å
O ×1 at 0.7965 0.0000 0.0310; neighbours 2 Ti at 1.98 Å, 2 Pb at 2.47 Å
O ×1 at 0.0453 0.0000 0.5275; neighbours 2 Ti at 1.98 Å, 2 Pb at 2.50 Å
O ×1 at 0.5429 0.0000 0.5292; neighbours 2 Ti at 1.97 Å, 2 Pb at 2.50 Å
O ×1 at 0.6694 0.0000 0.2804; neighbours 2 Ti at 1.98 Å, 2 Pb at 2.47–2.50 Å
O ×1 at 0.4201 0.0000 0.7808; neighbours 2 Ti at 1.98 Å, 2 Pb at 2.48 Å
Volume 498.2 Å³ per formula unit, formation energy -93.57 eV per formula unit